# Reactions of solids, 0 K (calculated)

ScBr3 + GdCl3 ⟶ ScCl3 + GdBr3
Formation energies (kcal/mol): ScBr3 -170; GdCl3 -243; ScCl3 -227; GdBr3 -194.
ΔE = 1×(-227) + 1×(-194) − 1×(-170) − 1×(-243) = -8 ± 1.3 kcal/mol

3 BaTe + 2 LaBr3 ⟶ 3 BaBr2 + La2Te3
Formation energies (kcal/mol): BaTe -97; LaBr3 -212; BaBr2 -179; La2Te3 -211.
ΔE = 3×(-179) + 1×(-211) − 3×(-97) − 2×(-212) = -33 ± 10 kcal/mol

* * *

2 Li3N + La2O3 ⟶ 3 Li2O + 2 LaN   -220 ± 40 kJ/mol
4 ScBr3 + 3 ZrF4 ⟶ 4 ScF3 + 3 ZrBr4   -101 ± 20 kJ/mol

* * *

Cd3N2 + Ga2Se3 = 3 CdSe + 2 GaN   -570 ± 30 kJ/mol
Nd2S3 + Lu2Se3 = Nd2Se3 + Lu2S3   -1 ± 30 kJ/mol
3 BeSe + 2 LaF3 = 3 BeF2 + La2Se3   -157 ± 40 kJ/mol